## Relaxed crystal structures (computed, ±1.2 kcal/mol per atom)

Cu3Ta22S36
Space group Cm (No. 8), 122 atoms in the conventional cell
Cell: a = 25.264 Å, b = 3.296 Å, c = 27.759 Å, β = 112.58 °
Ta: neighbours 6 S at 2.41–2.57 Å
Cu: neighbours 4 S at 2.19–2.38 Å
S: neighbours 0 to 3 Cu at 2.19–2.38 Å, 3 to 6 Ta at 2.41–2.57 Å
Volume 1067.1 Å³ per formula unit, formation energy -1610 kcal/mol

TiNb2O7
Space group P1 (No. 1), 30 atoms in the conventional cell
Cell: a = 3.812 Å, b = 10.314 Å, c = 11.245 Å, α = 66.80 °, β = 80.29 °, γ = 79.49 °
Ti ×1 at 0.7045 0.2245 0.3635
Ti ×1 at 0.2964 0.7787 0.6294
Ti ×1 at 0.8415 0.3717 0.0112
Nb ×1 at 0.9177 0.5186 0.6424
Nb ×1 at 0.0799 0.4786 0.3625
Nb ×1 at 0.8872 0.8570 0.3711
Nb ×1 at 0.1146 0.1434 0.6280
Nb ×1 at 0.9539 0.0127 0.0012
Nb ×1 at 0.1933 0.6376 0.9870
O ×1 at 0.6270 0.1654 0.5802
O ×1 at 0.3745 0.8307 0.4214
O ×1 at 0.9494 0.9023 0.1976
O ×1 at 0.0506 0.0958 0.8012
O ×1 at 0.5971 0.4261 0.3801
O ×1 at 0.4025 0.5714 0.6213
O ×1 at 0.8700 0.4403 0.8147
O ×1 at 0.1278 0.5586 0.1890
O ×1 at 0.9034 0.1888 0.0135
O ×1 at 0.1047 0.8137 0.9859
O ×1 at 0.8277 0.7487 0.5963
O ×1 at 0.1723 0.2503 0.4037
O ×1 at 0.7130 0.5837 0.9981
O ×1 at 0.2898 0.4138 0.0051
O ×1 at 0.7914 0.0341 0.3843
O ×1 at 0.2113 0.9631 0.6131
O ×1 at 0.7473 0.3034 0.1965
O ×1 at 0.2543 0.6948 0.8009
O ×1 at 0.9752 0.6315 0.4176
O ×1 at 0.0246 0.3657 0.5846
O ×1 at 0.4970 0.9950 0.9985
Volume 132.4 Å³ per formula unit, formation energy -681 kcal/mol

HoVB4
Space group Pbam (No. 55), 24 atoms in the conventional cell
Cell: a = 5.966 Å, b = 11.553 Å, c = 3.425 Å
Ho ×4 at 0.1247 0.1513 0.0000
V ×4 at 0.1279 0.4168 0.0000
B ×4 at 0.4771 0.1927 0.5000
B ×4 at 0.2872 0.3141 0.5000
B ×4 at 0.3651 0.4675 0.5000
B ×4 at 0.3851 0.0475 0.5000
Volume 59.0 Å³ per formula unit, formation energy -106 kcal/mol

RbK2NbF6
Space group P-1 (No. 2), 10 atoms in the conventional cell
Cell: a = 6.145 Å, b = 6.301 Å, c = 6.927 Å, α = 63.53 °, β = 64.11 °, γ = 61.01 °
K ×2 at 0.7097 0.7054 0.8738
Rb ×1 at 0.5000 0.5000 0.5000
Nb ×1 at 0.0000 0.0000 0.0000
F ×2 at 0.6984 0.2613 0.1814
F ×2 at 0.1250 0.3020 0.8095
F ×2 at 0.2546 0.8723 0.1801
Volume 201.5 Å³ per formula unit, formation energy -682 kcal/mol

CsClO3
Space group Pmn2_1 (No. 31), 10 atoms in the conventional cell
Cell: a = 6.367 Å, b = 4.529 Å, c = 6.475 Å
Cs ×2 at 0.0000 0.9913 0.5056
Cl ×2 at 0.0000 0.4634 0.9731
O ×4 at 0.8131 0.5119 0.8399
O ×2 at 0.5000 0.8551 0.5284
Volume 93.4 Å³ per formula unit, formation energy -100 kcal/mol

Mn7NbP12O48
Space group P1 (No. 1), 68 atoms in the conventional cell
Cell: a = 8.258 Å, b = 8.334 Å, c = 11.505 Å, α = 89.50 °, β = 89.00 °, γ = 89.18 °
Mn: neighbours 6 O at 1.82–1.96 Å
Nb: neighbours 6 O at 1.92–1.97 Å
P: neighbours 4 O at 1.49–1.56 Å
O: neighbours 1 P at 1.49–1.56 Å, 0 to 1 Mn at 1.82–1.96 Å, 0 to 1 Nb at 1.92–1.97 Å
Volume 791.6 Å³ per formula unit, formation energy -3306 kcal/mol

CrP
Space group Pnma (No. 62), 8 atoms in the conventional cell
Cell: a = 5.345 Å, b = 3.078 Å, c = 5.962 Å
Cr ×4 at 0.5082 0.2500 0.6909
P ×4 at 0.6843 0.2500 0.0648
Volume 24.5 Å³ per formula unit, formation energy -26 kcal/mol

RbSeO3
Space group P-1 (No. 2), 10 atoms in the conventional cell
Cell: a = 5.166 Å, b = 5.650 Å, c = 7.324 Å, α = 108.73 °, β = 107.03 °, γ = 91.97 °
Rb ×2 at 0.1354 0.3726 0.7879
Se ×2 at 0.4437 0.1484 0.2884
O ×2 at 0.7796 0.1672 0.3749
O ×2 at 0.3566 0.3894 0.2154
O ×2 at 0.3077 0.8725 0.1109
Volume 95.8 Å³ per formula unit, formation energy -132 kcal/mol

---

## Relaxed crystal structures (±0.05 eV/atom)

### Li2HoTl
Space group Fm-3m (No. 225), 16 atoms in the conventional cell
Cell: a = 6.737 Å
Li ×8; neighbours 4 Ho at 2.92 Å, 4 Tl at 2.92 Å
Ho ×4; neighbours 8 Li at 2.92 Å, 6 Tl at 3.37 Å, 12 Ho at 4.76 Å
Tl ×4; neighbours 8 Li at 2.92 Å, 6 Ho at 3.37 Å
Volume 76.5 Å³ per formula unit, formation energy -0.309 eV/atom

### TbSe
Space group R3m (No. 160), 12 atoms in the conventional cell
Cell: a = 3.929 Å, c = 21.328 Å
Tb ×3; neighbours 6 Se at 2.85–2.95 Å
Tb ×3; neighbours 6 Se at 2.81–2.92 Å
Se ×3; neighbours 6 Tb at 2.81–2.85 Å
Se ×3; neighbours 6 Tb at 2.92–2.95 Å
Volume 47.5 Å³ per formula unit, formation energy -2.011 eV/atom

### NaSmTe2
Space group R-3m (No. 166), 12 atoms in the conventional cell
Cell: a = 4.447 Å, c = 22.247 Å
Na ×3; neighbours 6 Te at 3.22 Å, 6 Sm at 4.51 Å
Sm ×3; neighbours 6 Te at 3.12 Å, 6 Sm at 4.45 Å, 6 Na at 4.51 Å
Te ×6; neighbours 3 Sm at 3.12 Å, 3 Na at 3.22 Å
Volume 127.0 Å³ per formula unit, formation energy -1.551 eV/atom